Relaxed crystal structures (calculated, ±5 kJ/mol per atom)

PrH8C2N4S2I3O9
Space group Cc (No. 9), 116 atoms in the conventional cell
Cell: a = 18.625 Å, b = 7.685 Å, c = 12.127 Å, β = 101.99 °
Pr ×4 at 0.0267 0.4829 0.7604; neighbours 7 O at 2.33–2.48 Å
H ×4 at 0.2714 0.7374 0.8327; neighbours 1 N at 1.01 Å
H ×4 at 0.2524 0.3718 0.6885; neighbours 1 N at 1.05 Å
H ×4 at 0.3468 0.6182 0.8142; neighbours 1 N at 1.03 Å
H ×4 at 0.1695 0.2999 0.7236; neighbours 1 N at 1.03 Å
H ×4 at 0.2819 0.9044 0.0045; neighbours 1 N at 1.01 Å
H ×4 at 0.2439 0.4293 0.4877; neighbours 1 N at 1.03 Å
H ×4 at 0.3673 0.9083 0.0987; neighbours 1 N at 1.03 Å
H ×4 at 0.1684 0.3494 0.3897; neighbours 1 N at 1.05 Å
C ×4 at 0.3633 0.7800 0.9511; neighbours 2 N at 1.31 Å, 1 S at 1.87 Å
C ×4 at 0.1674 0.3089 0.5564; neighbours 2 N at 1.29–1.32 Å, 1 S at 1.86 Å
S ×4 at 0.4631 0.7260 0.9930; neighbours 2 O at 1.49 Å, 1 C at 1.87 Å
S ×4 at 0.0724 0.2227 0.5191; neighbours 2 O at 1.50 Å, 1 C at 1.86 Å
I ×4 at 0.1884 0.2378 0.9849; neighbours 2 O at 1.87 Å
I ×4 at 0.1090 0.0912 0.2371; neighbours 1 O at 1.97 Å
I ×4 at 0.3570 0.7897 0.3437; neighbours 2 O at 1.86–1.90 Å
N ×4 at 0.3262 0.7169 0.8564; neighbours 2 H at 1.01–1.03 Å, 1 C at 1.31 Å
N ×4 at 0.1983 0.3254 0.6618; neighbours 2 H at 1.03–1.05 Å, 1 C at 1.29 Å
N ×4 at 0.3366 0.8815 0.0195; neighbours 2 H at 1.01–1.03 Å, 1 C at 1.31 Å
N ×4 at 0.1995 0.3461 0.4722; neighbours 2 H at 1.03–1.05 Å, 1 C at 1.32 Å
O ×4 at 0.4066 0.0778 0.7506; neighbours 1 I at 1.90 Å, 1 Pr at 2.33 Å
O ×4 at 0.2781 0.6547 0.4832; neighbours 1 I at 1.87 Å
O ×4 at 0.1328 0.3026 0.8446; neighbours 1 I at 1.87 Å, 1 Pr at 2.46 Å
O ×4 at 0.4851 0.7631 0.8837; neighbours 1 S at 1.49 Å, 1 Pr at 2.48 Å
O ×4 at 0.0482 0.2611 0.6272; neighbours 1 S at 1.50 Å, 1 Pr at 2.44 Å
O ×4 at 0.4856 0.1310 0.5764; neighbours 1 S at 1.49 Å, 1 Pr at 2.48 Å
O ×4 at 0.0407 0.6484 0.9298; neighbours 1 S at 1.50 Å, 1 Pr at 2.38 Å
O ×4 at 0.3364 0.4069 0.7527; neighbours 1 I at 1.86 Å
O ×4 at 0.1289 0.6580 0.7557; neighbours 1 I at 1.97 Å, 1 Pr at 2.34 Å
Volume 424.4 Å³ per formula unit, formation energy -1792 kJ/mol

MgNi6Si6
Space group P6/mmm (No. 191), 13 atoms in the conventional cell
Cell: a = 4.883 Å, c = 7.600 Å
Mg ×1 at 0.0000 0.0000 0.0000; neighbours 8 Si at 2.63–2.82 Å, 12 Ni at 3.10 Å
Si ×2 at 0.0000 0.0000 0.6537; neighbours 1 Si at 2.34 Å, 6 Ni at 2.55 Å, 1 Mg at 2.63 Å
Si ×2 at 0.6667 0.3333 0.0000; neighbours 6 Ni at 2.37 Å, 3 Mg at 2.82 Å
Si ×2 at 0.6667 0.3333 0.5000; neighbours 6 Ni at 2.36 Å
Ni ×6 at 0.5000 0.5000 0.7493; neighbours 6 Si at 2.36–2.55 Å, 4 Ni at 2.44 Å, 2 Mg at 3.10 Å
Volume 156.9 Å³ per formula unit, formation energy -510 kJ/mol
Same arrangement of atoms: ErCo6Ge6, NbFe6Ge6, TbCo6Ge6, HoCo6Ge6

Li10B14Cl2O25
Space group F23 (No. 196), 204 atoms in the conventional cell
Cell: a = 12.033 Å
Li ×16 at 0.6150 0.3850 0.8850; neighbours 3 O at 1.97 Å, 1 Cl at 2.40 Å
Li ×24 at 0.7069 0.0000 0.0000; neighbours 4 O at 2.04–2.13 Å, 1 Cl at 2.49 Å
B ×16 at 0.3507 0.3507 0.8507; neighbours 3 O at 1.37 Å
B ×16 at 0.3306 0.1694 0.1694; neighbours 4 O at 1.43–1.68 Å
B ×24 at 0.4992 0.2500 0.7500; neighbours 4 O at 1.47 Å
Cl ×4 at 0.5000 0.0000 0.0000; neighbours 6 Li at 2.49 Å
Cl ×4 at 0.5000 0.5000 0.0000; neighbours 4 Li at 2.40 Å
O ×48 at 0.4298 0.2679 0.3480; neighbours 2 B at 1.43–1.47 Å, 2 Li at 1.97–2.04 Å
O ×48 at 0.3498 0.2714 0.9323; neighbours 2 B at 1.37–1.47 Å, 1 Li at 2.13 Å
O ×4 at 0.7500 0.7500 0.2500; neighbours 4 B at 1.68 Å
Volume 435.5 Å³ per formula unit, formation energy -13231 kJ/mol

---

Mixtures of solids and their lowest-energy products at 0 K

PrI3 + AsI3: no products of lower energy found

BiI3 + AlI3: no products of lower energy found

MgS + 2 Rb ⟶ Mg + Rb2S
Formation energies (eV): MgS -3.4912; Rb 0.0000; Mg 0.0000; Rb2S -3.6361.
ΔE = 1×(0.0000) + 1×(-3.6361) − 1×(-3.4912) − 2×(0.0000) ≈ -0.14 ± 0.14 eV

SiF4 + LaF3: no products of lower energy found

AsCl5 + TiCl4: no products of lower energy found

RbBr + MgBr2: no products of lower energy found

2 CuO + 3 K ⟶ Cu + K3CuO2
Formation energies (eV): CuO -1.61; K 0.00; Cu 0.00; K3CuO2 -7.50.
ΔE = 1×(0.00) + 1×(-7.50) − 2×(-1.61) − 3×(0.00) = -4.28 ± 0.14 eV

YbF3 + 2 KF ⟶ K2YbF5
Formation energies (eV): YbF3 -16.97; KF -5.89; K2YbF5 -29.34.
ΔE = 1×(-29.34) − 1×(-16.97) − 2×(-5.89) = -0.59 ± 0.06 eV

Ta2O5 + Al2O3 ⟶ 2 AlTaO4
Formation energies (eV): Ta2O5 -21.479; Al2O3 -17.463; AlTaO4 -19.595.
ΔE = 2×(-19.595) − 1×(-21.479) − 1×(-17.463) ≈ -0.25 ± 0.2 eV

Tb2Te3 + Ti: no products of lower energy found

---

Relaxed crystal structures (±1.5 kcal/mol per atom)

### PrBi2IO4
Space group P4/mmm (No. 123), 8 atoms in the conventional cell
Cell: a = 3.950 Å, c = 9.551 Å
Pr ×1 at 0.0000 0.0000 0.0000; neighbours 8 O at 2.45 Å
Bi ×2 at 0.5000 0.5000 0.2636; neighbours 4 O at 2.24 Å, 4 I at 3.59 Å
I ×1 at 0.0000 0.0000 0.5000; neighbours 8 Bi at 3.59 Å
O ×4 at 0.0000 0.5000 0.8480; neighbours 2 Bi at 2.24 Å, 2 Pr at 2.45 Å
Volume 149.0 Å³ per formula unit, formation energy -371 kcal/mol
Same arrangement of atoms: SmBi2BrO4, HoBi2IO4, YBi2IO4, YbBi2IO4

---

### HfS
Space group P-6m2 (No. 187), 2 atoms in the conventional cell
Cell: a = 3.368 Å, c = 3.429 Å
Hf ×1 at 0.6667 0.3333 0.0000; neighbours 6 S at 2.59 Å
S ×1 at 0.3333 0.6667 0.5000; neighbours 6 Hf at 2.59 Å
Volume 33.7 Å³ per formula unit, formation energy -80 kcal/mol

---

### Pr3Th
Space group I4/mmm (No. 139), 8 atoms in the conventional cell
Cell: a = 5.084 Å, c = 10.163 Å
Pr ×4 at 0.5000 0.0000 0.7500; neighbours 4 Th at 3.59 Å, 8 Pr at 3.59 Å
Pr ×2 at 0.0000 0.0000 0.5000; neighbours 8 Pr at 3.59 Å, 6 Th at 3.60–5.08 Å
Th ×2 at 0.0000 0.0000 0.0000; neighbours 14 Pr at 3.59–5.08 Å, 4 Th at 5.08 Å
Volume 131.4 Å³ per formula unit, formation energy 2 kcal/mol

---

### K2LiTaI6
Space group Fm-3m (No. 225), 40 atoms in the conventional cell
Cell: a = 11.406 Å
K ×8 at 0.7500 0.7500 0.7500; neighbours 12 I at 4.03 Å
Li ×4 at 0.5000 0.0000 0.5000; neighbours 6 I at 2.89 Å
Ta ×4 at 0.0000 0.5000 0.0000; neighbours 6 I at 2.81 Å
I ×24 at 0.0000 0.0000 0.7465; neighbours 1 Ta at 2.81 Å, 1 Li at 2.89 Å, 4 K at 4.03 Å
Volume 370.9 Å³ per formula unit, formation energy -233 kcal/mol
Same arrangement of atoms: Cs2CuScCl6, Eu2DyMnO6, Cs2AuAsI6, Sr2CrOsO6

---

### Lu3Cu3Ga8
Space group Immm (No. 71), 28 atoms in the conventional cell
Cell: a = 4.156 Å, b = 9.319 Å, c = 12.029 Å
Lu ×2 at 0.5000 0.0000 0.5000; neighbours 12 Ga at 3.05–3.13 Å, 4 Lu at 3.61–4.16 Å, 4 Cu at 3.62 Å
Lu ×4 at 0.0000 0.5000 0.3005; neighbours 4 Cu at 2.94–3.17 Å, 12 Ga at 2.97–3.45 Å, 3 Lu at 3.61–4.16 Å
Ga ×8 at 0.5000 0.7095 0.6307; neighbours 3 Cu at 2.51–2.62 Å, 3 Ga at 2.55–2.69 Å, 4 Lu at 2.97–3.39 Å
Ga ×8 at 0.5000 0.6348 0.8471; neighbours 1 Cu at 2.51 Å, 4 Ga at 2.51–2.69 Å, 5 Lu at 3.01–3.45 Å
Cu ×2 at 0.5000 0.5000 0.5000; neighbours 4 Ga at 2.51 Å, 4 Cu at 2.68 Å, 4 Lu at 3.17 Å
Cu ×4 at 0.0000 0.3178 0.5000; neighbours 6 Ga at 2.51–2.62 Å, 2 Cu at 2.68 Å, 4 Lu at 2.94–3.62 Å
Volume 232.9 Å³ per formula unit, formation energy -165 kcal/mol

---

### Li9Co5Mn2O16
Space group C2 (No. 5), 64 atoms in the conventional cell
Cell: a = 9.907 Å, b = 11.230 Å, c = 4.864 Å, β = 109.28 °
Li ×4 at 0.2533 0.1278 0.0006; neighbours 6 O at 2.06–2.13 Å
Li ×4 at 0.7442 0.7537 0.4861; neighbours 6 O at 1.99–2.16 Å
Li ×4 at 0.7360 0.8716 0.0033; neighbours 6 O at 1.96–2.23 Å
Li ×4 at 0.7406 0.9986 0.4959; neighbours 6 O at 1.93–2.17 Å
Li ×2 at 0.5000 0.7566 0.0000; neighbours 6 O at 1.96–2.09 Å
Mn ×2 at 0.5000 0.5004 0.0000; neighbours 6 O at 1.87–1.92 Å
Mn ×2 at 0.5000 0.6304 0.5000; neighbours 6 O at 1.83–1.98 Å
Co ×2 at 0.5000 0.9986 0.0000; neighbours 6 O at 1.90–1.94 Å
Co ×2 at 0.5000 0.1247 0.5000; neighbours 6 O at 1.91 Å
Co ×2 at 0.5000 0.2491 0.0000; neighbours 6 O at 1.89–1.92 Å
Co ×2 at 0.5000 0.8742 0.5000; neighbours 6 O at 1.92–1.93 Å
Co ×2 at 0.5000 0.3743 0.5000; neighbours 6 O at 1.90–1.94 Å
O ×4 at 0.6135 0.6149 0.2516; neighbours 2 Mn at 1.87–1.91 Å, 4 Li at 2.03–2.13 Å
O ×4 at 0.6086 0.1264 0.2398; neighbours 3 Co at 1.89–1.94 Å, 3 Li at 2.06–2.16 Å
O ×4 at 0.6154 0.7460 0.7234; neighbours 1 Mn at 1.83 Å, 1 Co at 1.93 Å, 4 Li at 1.99–2.06 Å
O ×4 at 0.6085 0.2510 0.7393; neighbours 3 Co at 1.90–1.92 Å, 3 Li at 2.06–2.12 Å
O ×4 at 0.6150 0.8810 0.2514; neighbours 2 Co at 1.90–1.92 Å, 4 Li at 1.93–2.01 Å
O ×4 at 0.6089 0.3748 0.2399; neighbours 2 Co at 1.91 Å, 1 Mn at 1.92 Å, 3 Li at 2.11–2.23 Å
O ×4 at 0.6084 0.0001 0.7394; neighbours 3 Co at 1.91 Å, 3 Li at 2.04–2.10 Å
O ×4 at 0.1106 1.0000 0.7466; neighbours 2 Mn at 1.90–1.98 Å, 1 Co at 1.94 Å, 3 Li at 2.11–2.17 Å
Volume 255.4 Å³ per formula unit, formation energy -1411 kcal/mol

---

Reactions of solids, 0 K

2 RbI + FeI2 = Rb2FeI4   -1 ± 1.2 kcal/mol
4 CrO3 + Rb2O = Rb2Cr4O13   -138 ± 7 kcal/mol
MnO + 3 NiO = Ni3MnO4   1 ± 3 kcal/mol
WO3 + Y2O3 = Y2WO6   -31 ± 3 kcal/mol
ZnF2 + SnF2 = ZnSnF4   2 ± 1 kcal/mol
LaF3 + 3 AuF3 = LaAu3F12   -13 ± 3 kcal/mol
4 SbF3 + KF = KSb4F13   -21 ± 3 kcal/mol
4 TiO2 + Tl2O = Tl2Ti4O9   -15 ± 6 kcal/mol
ZrS2 + Dy2S3 = Dy2ZrS5   -7 ± 4 kcal/mol
7 Er2S3 + 3 Rb2S = 2 Rb3Er7S12   -122 ± 20 kcal/mol

---

2 RbI + Cs2O -> Rb2O + 2 CsI   -14 ± 11 kJ/mol
3 CsBr + LuI3 -> 3 CsI + LuBr3   -55 ± 7 kJ/mol
6 KCl + La2O3 -> 3 K2O + 2 LaCl3   1212 ± 30 kJ/mol
Sr3N2 + 3 CdCl2 -> 3 SrCl2 + Cd3N2   -815 ± 50 kJ/mol
2 AgCl + BeI2 -> 2 AgI + BeCl2   -160 ± 5 kJ/mol
2 Ga2O3 + 3 HfI4 -> 4 GaI3 + 3 HfO2   -579 ± 40 kJ/mol

---

Relaxed crystal structure (±3 kJ/mol per atom)

Rb3Bi2I9
Space group C2/c (No. 15), 56 atoms in the conventional cell
Cell: a = 8.022 Å, b = 14.441 Å, c = 21.046 Å, β = 95.76 °
Rb ×4 at 0.5000 0.4533 0.7500; neighbours 10 I at 3.67–4.55 Å
Rb ×8 at 0.5110 0.1806 0.0741; neighbours 10 I at 3.66–4.59 Å
Bi ×8 at 0.5342 0.1489 0.6549; neighbours 6 I at 2.92–3.26 Å
I ×8 at 0.8090 0.4414 0.0563; neighbours 1 Bi at 2.92 Å, 3 Rb at 3.68–4.50 Å
I ×8 at 0.7662 0.2357 0.7767; neighbours 2 Bi at 3.19–3.26 Å, 3 Rb at 3.66–4.55 Å
I ×8 at 0.9566 0.1773 0.4194; neighbours 1 Bi at 2.96 Å, 4 Rb at 3.77–4.26 Å
I ×8 at 0.8416 0.0782 0.6046; neighbours 1 Bi at 2.96 Å, 3 Rb at 3.67–4.59 Å
I ×4 at 0.0000 0.4760 0.7500; neighbours 2 Bi at 3.23 Å, 4 Rb at 4.02–4.35 Å
Volume 606.4 Å³ per formula unit, formation energy -1323 kJ/mol

---

Mixtures of solids and their lowest-energy products at 0 K

RbI + SnI2 -> RbSnI3   -2 ± 0.8 kcal/mol
PbCl2 + BiCl3: no products of lower energy found
TcF4 + LuF3: no products of lower energy found
CdI2 + GeI4: no products of lower energy found

---

Median bond lengths in relaxed crystals

bond  neighbours  average length, median (Å)  average length, middle 80% (Å)  crystals  example
Rb–I  6           3.35                        3.33–3.61                       33        Rb3AlI6
Rb–I  7           3.66                        3.62–3.82                       4         Rb5Dy3I12
Rb–I  8           3.82                        3.76–3.87                       11        RbSmI3
Rb–I  9           3.85                        3.81–3.88                       5         RbPbI3
Rb–I  12          4.20                        4.03–4.40                       86        Rb2NaTaI6

---

Mixtures of solids and their lowest-energy products at 0 K

RbI + Ba: no products of lower energy found
EuI2 + Fe: no products of lower energy found
Tm2S3 + 2 Pr = Tm + 2 PrS + TmS   -49 ± 6 kcal/mol
MnF2 + RhF3: no products of lower energy found

---

Crystal structures of RbGeI3 (±7 meV/atom)

a) Pm-3m, 197.0 Å³ per formula unit, energy above the lowest 44 meV/atom
   Rb: 12 I at 4.11 Å
   Ge: 6 I at 2.91 Å
   I: 2 Ge at 2.91 Å, 4 Rb at 4.11 Å
b) P2_12_12_1, 187.9 Å³ per formula unit, energy above the lowest 0 meV/atom
   Rb: 9 I at 3.67–4.02 Å
   Ge: 3 I at 2.81–2.85 Å
   I: 1 Ge at 2.85 Å, 2 Rb at 3.75–4.02 Å
   I: 1 Ge at 2.85 Å, 3 Rb at 3.69–3.76 Å
   I: 1 Ge at 2.81 Å, 4 Rb at 3.67–3.77 Å